Relaxed crystal structures (computed, ±5 kJ/mol per atom)

SmPtIn3
Space group Pm-3n (No. 223), 40 atoms in the conventional cell
Cell: a = 9.633 Å
Sm ×2 at 0.0000 0.0000 0.0000; neighbours 12 In at 3.41 Å, 8 Pt at 4.17 Å
Sm ×6 at 0.2500 0.0000 0.5000; neighbours 12 In at 3.31–3.41 Å, 4 Pt at 3.41 Å, 2 Sm at 4.82 Å
In ×24 at 0.0000 0.1524 0.3195; neighbours 2 Pt at 2.67 Å, 4 In at 2.94–3.48 Å, 4 Sm at 3.31–3.41 Å
Pt ×8 at 0.2500 0.2500 0.2500; neighbours 6 In at 2.67 Å, 5 Sm at 3.41–4.17 Å
Volume 111.7 Å³ per formula unit, formation energy -356 kJ/mol
Same arrangement of atoms: CePtIn3, PrPtIn3

Ca13Nb3Si8O36
Space group P1 (No. 1), 60 atoms in the conventional cell
Cell: a = 7.282 Å, b = 10.401 Å, c = 10.792 Å, α = 89.79 °, β = 70.66 °, γ = 89.80 °
Ca ×1 at 0.0336 0.0929 0.9277; neighbours 6 O at 2.30–2.43 Å
Ca ×1 at 0.9627 0.5807 0.0801; neighbours 7 O at 2.27–3.05 Å
Ca ×1 at 0.9625 0.8977 0.5698; neighbours 6 O at 2.28–2.40 Å
Ca ×1 at 0.0316 0.4014 0.4262; neighbours 6 O at 2.28–2.51 Å
Ca ×1 at 0.4590 0.8972 0.5711; neighbours 7 O at 2.34–3.06 Å
Ca ×1 at 0.5329 0.4120 0.4345; neighbours 8 O at 2.21–3.04 Å
Ca ×1 at 0.3478 0.3712 0.8103; neighbours 8 O at 2.19–3.08 Å
Ca ×1 at 0.6748 0.8753 0.1708; neighbours 8 O at 2.27–2.86 Å
Ca ×1 at 0.5327 0.0926 0.9354; neighbours 8 O at 2.30–3.14 Å
Ca ×1 at 0.4757 0.5934 0.0618; neighbours 7 O at 2.32–2.84 Å
Ca ×1 at 0.1680 0.6105 0.6647; neighbours 7 O at 2.27–2.78 Å
Ca ×1 at 0.6479 0.6201 0.6908; neighbours 7 O at 2.22–2.59 Å
Ca ×1 at 0.3283 0.1114 0.3298; neighbours 8 O at 2.27–2.85 Å
Nb ×1 at 0.8485 0.1048 0.3127; neighbours 6 O at 1.86–2.12 Å
Nb ×1 at 0.8510 0.3847 0.8083; neighbours 6 O at 1.85–2.24 Å
Nb ×1 at 0.1562 0.8819 0.1811; neighbours 6 O at 1.88–2.17 Å
Si ×1 at 0.2298 0.1877 0.6096; neighbours 4 O at 1.60–1.65 Å
Si ×1 at 0.7741 0.6872 0.3777; neighbours 4 O at 1.60–1.65 Å
Si ×1 at 0.6593 0.1667 0.6274; neighbours 4 O at 1.59–1.64 Å
Si ×1 at 0.3392 0.6864 0.3707; neighbours 4 O at 1.60–1.65 Å
Si ×1 at 0.7717 0.8022 0.8897; neighbours 4 O at 1.60–1.66 Å
Si ×1 at 0.2306 0.3019 0.1168; neighbours 4 O at 1.60–1.66 Å
Si ×1 at 0.3366 0.8182 0.8780; neighbours 4 O at 1.60–1.66 Å
Si ×1 at 0.6587 0.3119 0.1249; neighbours 4 O at 1.59–1.65 Å
O ×1 at 0.2074 0.0404 0.5737; neighbours 1 Si at 1.60 Å, 3 Ca at 2.34–2.59 Å
O ×1 at 0.8194 0.5367 0.3761; neighbours 1 Si at 1.60 Å, 3 Ca at 2.28–3.05 Å
O ×1 at 0.6120 0.4726 0.8731; neighbours 1 Nb at 1.88 Å, 3 Ca at 2.32–2.48 Å
O ×1 at 0.3855 0.9785 0.1461; neighbours 1 Nb at 1.88 Å, 3 Ca at 2.34–2.47 Å
O ×1 at 0.2492 0.2255 0.9840; neighbours 1 Si at 1.61 Å, 3 Ca at 2.32–2.39 Å
O ×1 at 0.7675 0.7176 0.0169; neighbours 1 Si at 1.62 Å, 3 Ca at 2.27–2.40 Å
O ×1 at 0.9062 0.7553 0.7477; neighbours 1 Si at 1.60 Å, 3 Ca at 2.35–2.59 Å
O ×1 at 0.0741 0.2433 0.2504; neighbours 1 Si at 1.63 Å, 1 Nb at 2.12 Å, 2 Ca at 2.46–2.66 Å
O ×1 at 0.2574 0.2730 0.4795; neighbours 1 Si at 1.61 Å, 3 Ca at 2.27–2.39 Å
O ×1 at 0.7458 0.7589 0.5139; neighbours 1 Si at 1.60 Å, 3 Ca at 2.31–2.44 Å
O ×1 at 0.0257 0.4762 0.8675; neighbours 1 Nb at 1.87 Å, 3 Ca at 2.44–2.51 Å
O ×1 at 0.9490 0.0144 0.1456; neighbours 2 Nb at 1.95–2.16 Å, 2 Ca at 2.37–2.41 Å
O ×1 at 0.0717 0.2384 0.7446; neighbours 1 Si at 1.62 Å, 1 Nb at 2.15 Å, 2 Ca at 2.43–2.73 Å
O ×1 at 0.9229 0.7607 0.2503; neighbours 1 Si at 1.63 Å, 1 Nb at 2.05 Å, 2 Ca at 2.54–2.58 Å
O ×1 at 0.3407 0.7508 0.7444; neighbours 1 Si at 1.60 Å, 3 Ca at 2.28–2.51 Å
O ×1 at 0.6967 0.2374 0.2472; neighbours 1 Si at 1.63 Å, 1 Nb at 2.03 Å, 2 Ca at 2.69–2.85 Å
O ×1 at 0.4327 0.2034 0.6438; neighbours 2 Si at 1.64 Å, 2 Ca at 2.44–3.04 Å
O ×1 at 0.5748 0.7105 0.3391; neighbours 2 Si at 1.65 Å, 2 Ca at 2.42–3.06 Å
O ×1 at 0.6809 0.2400 0.7539; neighbours 1 Si at 1.62 Å, 1 Nb at 2.16 Å, 2 Ca at 2.44–2.67 Å
O ×1 at 0.3188 0.7355 0.2329; neighbours 1 Si at 1.62 Å, 1 Nb at 2.11 Å, 2 Ca at 2.35–2.86 Å
O ×1 at 0.7894 0.2218 0.4819; neighbours 1 Si at 1.64 Å, 1 Nb at 2.12 Å, 2 Ca at 2.51–2.87 Å
O ×1 at 0.2359 0.7739 0.4962; neighbours 1 Si at 1.60 Å, 3 Ca at 2.28–2.41 Å
O ×1 at 0.4430 0.4937 0.6349; neighbours 4 Ca at 2.19–2.27 Å
O ×1 at 0.6188 0.0103 0.3639; neighbours 1 Nb at 1.86 Å, 3 Ca at 2.44–2.49 Å
O ×1 at 0.9199 0.4649 0.6456; neighbours 1 Nb at 1.85 Å, 3 Ca at 2.33–2.47 Å
O ×1 at 0.0332 0.9960 0.3577; neighbours 2 Nb at 1.93–2.17 Å, 2 Ca at 2.40 Å
O ×1 at 0.7805 0.2528 0.9822; neighbours 1 Si at 1.62 Å, 1 Nb at 2.24 Å, 2 Ca at 2.40–2.63 Å
O ×1 at 0.1935 0.7585 0.0168; neighbours 1 Si at 1.64 Å, 1 Nb at 2.14 Å, 2 Ca at 2.44–2.84 Å
O ×1 at 0.5492 0.7714 0.8876; neighbours 2 Si at 1.66 Å, 2 Ca at 2.55 Å
O ×1 at 0.4329 0.2649 0.1485; neighbours 2 Si at 1.65 Å, 2 Ca at 2.44–2.82 Å
O ×1 at 0.7853 0.9517 0.9275; neighbours 1 Si at 1.62 Å, 3 Ca at 2.33–2.60 Å
O ×1 at 0.2123 0.4537 0.1002; neighbours 1 Si at 1.60 Å, 3 Ca at 2.31–3.08 Å
O ×1 at 0.6830 0.0156 0.6374; neighbours 1 Si at 1.59 Å, 3 Ca at 2.28–3.14 Å
O ×1 at 0.2872 0.5383 0.4022; neighbours 1 Si at 1.60 Å, 3 Ca at 2.29–2.78 Å
O ×1 at 0.3129 0.9707 0.8748; neighbours 1 Si at 1.60 Å, 2 Ca at 2.30 Å
O ×1 at 0.6713 0.4627 0.1418; neighbours 1 Si at 1.59 Å, 3 Ca at 2.33–3.03 Å
Volume 771.3 Å³ per formula unit, formation energy -19369 kJ/mol